# Relaxed crystal structure (computed, from a machine-learned potential, ±3 kJ/mol per atom)

Na3AlTa3Si3P3O24
Space group P1 (No. 1), 111 atoms in the conventional cell
Cell: a = 8.653 Å, b = 8.671 Å, c = 21.955 Å, α = 89.83 °, β = 89.91 °, γ = 60.15 °
Na: neighbours 6 to 8 O at 2.27–2.86 Å
Ta: neighbours 6 O at 1.86–2.08 Å
Al: neighbours 6 O at 1.79–2.14 Å
Si: neighbours 4 O at 1.55–1.67 Å
P: neighbours 4 O at 1.49–1.56 Å
O: neighbours 0 to 1 P at 1.49–1.56 Å, 0 to 1 Al at 1.79–2.14 Å, 0 to 3 Na at 2.27–2.86 Å, 0 to 1 Si at 1.55–1.67 Å, 0 to 1 Ta at 1.86–2.08 Å
Volume 476.2 Å³ per formula unit, formation energy -10412 kJ/mol